Polymorphs of Li3Mn3FeO8 (calculated, from a machine-learned potential, ±2 kcal/mol)

a) C2/m, 141.7 Å³ per formula unit, energy above the lowest 4.7 kcal/mol; a = 10.014 Å, b = 5.865 Å, c = 5.995 Å, β = 126.4 °
   Li: 6 O at 2.04–2.27 Å
   Mn: 6 O at 1.91–2.16 Å
   Fe: 6 O at 1.97–2.01 Å
   O: 2 to 3 Mn at 1.91–2.16 Å, 2 to 3 Li at 2.04–2.27 Å, 0 to 1 Fe at 1.97–2.01 Å

b) P-1, 142.0 Å³ per formula unit, energy above the lowest 4.1 kcal/mol; a = 5.790 Å, b = 5.792 Å, c = 5.793 Å, α = 118.4 °, β = 118.1 °, γ = 92.2 °
   Li: 6 O at 2.01–2.31 Å
   Mn: 6 O at 1.91–2.20 Å
   Fe: 6 O at 1.99 Å
   O: 2 to 3 Mn at 1.91–2.20 Å, 2 to 3 Li at 2.01–2.31 Å, 0 to 1 Fe at 1.99 Å

c) Cc, 134.6 Å³ per formula unit, energy above the lowest 0.3 kcal/mol; a = 5.814 Å, b = 9.902 Å, c = 9.355 Å, β = 90.8 °
   Li: 6 O at 1.92–2.32 Å
   Mn: 6 O at 1.89–2.15 Å
   Fe: 6 O at 1.93–2.14 Å
   O: 2 to 3 Mn at 1.89–2.15 Å, 2 to 3 Li at 1.92–2.32 Å, 0 to 1 Fe at 1.93–2.14 Å

d) P1, 135.2 Å³ per formula unit, energy above the lowest 0.0 kcal/mol; a = 5.645 Å, b = 5.825 Å, c = 9.395 Å, α = 89.5 °, β = 89.8 °, γ = 61.1 °
   Li: 6 O at 1.88–2.44 Å
   Mn: 6 O at 1.88–2.18 Å, 0 to 1 Mn at 2.80 Å
   Fe: 6 O at 1.91–2.16 Å
   O: 2 to 3 Mn at 1.88–2.18 Å, 2 to 3 Li at 1.88–2.44 Å, 0 to 1 Fe at 1.91–2.16 Å


Crystal structure (±3 kJ/mol per atom)

Mn11FeP12O48
Space group Pm (No. 6), 72 atoms in the conventional cell
Cell: a = 4.757 Å, b = 17.588 Å, c = 9.618 Å, β = 90.13 °
Mn ×1 at 0.9213 0.5000 0.7165; neighbours 6 O at 1.86–2.26 Å
Mn ×2 at 0.9198 0.1661 0.7169; neighbours 6 O at 1.86–2.26 Å
Mn ×2 at 0.5776 0.1665 0.2176; neighbours 6 O at 1.85–2.27 Å
Mn ×1 at 0.5812 0.5000 0.2167; neighbours 6 O at 1.85–2.27 Å
Mn ×2 at 0.4213 0.6668 0.7837; neighbours 6 O at 1.85–2.26 Å
Mn ×1 at 0.4200 0.0000 0.7826; neighbours 6 O at 1.85–2.24 Å
Mn ×2 at 0.0813 0.6671 0.2845; neighbours 6 O at 1.86–2.26 Å
Fe ×1 at 0.0587 0.0000 0.2755; neighbours 6 O at 1.91–2.14 Å
P ×2 at 0.8949 0.6669 0.5956; neighbours 4 O at 1.52–1.55 Å
P ×1 at 0.8890 0.0000 0.5956; neighbours 4 O at 1.51–1.55 Å
P ×2 at 0.6064 0.6670 0.0961; neighbours 4 O at 1.52–1.55 Å
P ×1 at 0.6067 0.0000 0.0905; neighbours 4 O at 1.50–1.56 Å
P ×1 at 0.3958 0.5000 0.9046; neighbours 4 O at 1.52–1.55 Å
P ×2 at 0.3944 0.1667 0.9049; neighbours 4 O at 1.52–1.55 Å
P ×1 at 0.1071 0.5000 0.4050; neighbours 4 O at 1.52–1.55 Å
P ×2 at 0.1058 0.1652 0.4048; neighbours 4 O at 1.52–1.55 Å
O ×2 at 0.8454 0.6670 0.4391; neighbours 1 P at 1.52 Å, 1 Mn at 1.87 Å
O ×1 at 0.8373 0.0000 0.4406; neighbours 1 P at 1.51 Å, 1 Fe at 1.91 Å
O ×2 at 0.7468 0.7349 0.6663; neighbours 1 P at 1.55 Å, 2 Mn at 1.99–2.26 Å
O ×2 at 0.7473 0.5988 0.6662; neighbours 1 P at 1.55 Å, 2 Mn at 1.98–2.26 Å
O ×2 at 0.7424 0.0681 0.6674; neighbours 1 P at 1.55 Å, 2 Mn at 1.98–2.24 Å
O ×1 at 0.7909 0.5000 0.3795; neighbours 1 P at 1.52 Å, 1 Mn at 1.85 Å
O ×2 at 0.7892 0.1657 0.3793; neighbours 1 P at 1.53 Å, 1 Mn at 1.85 Å
O ×1 at 0.7117 0.5000 0.8790; neighbours 1 P at 1.52 Å, 1 Mn at 1.86 Å
O ×2 at 0.7104 0.8332 0.8796; neighbours 1 P at 1.52 Å, 1 Mn at 1.86 Å
O ×2 at 0.7545 0.7352 0.1667; neighbours 1 P at 1.55 Å, 2 Mn at 1.98–2.26 Å
O ×2 at 0.7546 0.5990 0.1670; neighbours 1 P at 1.55 Å, 2 Mn at 1.99–2.26 Å
O ×2 at 0.7583 0.0673 0.1644; neighbours 1 P at 1.56 Å, 1 Mn at 2.01 Å, 1 Fe at 2.14 Å
O ×2 at 0.6552 0.6669 0.9398; neighbours 1 P at 1.52 Å, 1 Mn at 1.87 Å
O ×1 at 0.6653 0.0000 0.9352; neighbours 1 P at 1.52 Å, 1 Mn at 1.87 Å
O ×1 at 0.3468 0.5000 0.0610; neighbours 1 P at 1.52 Å, 1 Mn at 1.87 Å
O ×2 at 0.3452 0.1666 0.0613; neighbours 1 P at 1.52 Å, 1 Mn at 1.86 Å
O ×2 at 0.2474 0.5680 0.8339; neighbours 1 P at 1.55 Å, 2 Mn at 1.98–2.26 Å
O ×2 at 0.2462 0.2347 0.8341; neighbours 1 P at 1.55 Å, 2 Mn at 1.98–2.26 Å
O ×2 at 0.2460 0.9014 0.8346; neighbours 1 P at 1.54 Å, 2 Mn at 1.99–2.26 Å
O ×2 at 0.2906 0.6671 0.1219; neighbours 1 P at 1.52 Å, 1 Mn at 1.86 Å
O ×1 at 0.2946 0.0000 0.1150; neighbours 1 P at 1.50 Å, 1 Fe at 1.91 Å
O ×2 at 0.2111 0.6669 0.6211; neighbours 1 P at 1.52 Å, 1 Mn at 1.85 Å
O ×1 at 0.2051 0.0000 0.6220; neighbours 1 P at 1.52 Å, 1 Mn at 1.85 Å
O ×2 at 0.2547 0.5681 0.3343; neighbours 1 P at 1.55 Å, 2 Mn at 1.99–2.27 Å
O ×2 at 0.2534 0.2335 0.3343; neighbours 1 P at 1.55 Å, 2 Mn at 1.99–2.24 Å
O ×2 at 0.2515 0.9029 0.3331; neighbours 1 P at 1.55 Å, 1 Fe at 2.02 Å, 1 Mn at 2.27 Å
O ×1 at 0.1566 0.5000 0.5615; neighbours 1 P at 1.52 Å, 1 Mn at 1.87 Å
O ×2 at 0.1545 0.1654 0.5612; neighbours 1 P at 1.52 Å, 1 Mn at 1.87 Å
Volume 804.7 Å³ per formula unit, formation energy -16205 kJ/mol


Crystal structure (±0.03 eV/atom)

### Li8MnFe7P8O32
Space group Cm (No. 8), 112 atoms in the conventional cell
Cell: a = 9.330 Å, b = 11.957 Å, c = 10.264 Å, β = 90.04 °
Li ×4 at 0.6251 0.6252 0.9995
Li ×4 at 0.8749 0.8755 0.5013
Li ×4 at 0.3744 0.8741 0.5002
Li ×4 at 0.6259 0.8749 0.9982
Mn ×2 at 0.6132 0.0000 0.2809
Fe ×2 at 0.8898 0.0000 0.7810
Fe ×4 at 0.3615 0.7500 0.2188
Fe ×4 at 0.6385 0.7497 0.7192
Fe ×2 at 0.1126 0.0000 0.2808
Fe ×2 at 0.3885 0.0000 0.7810
P ×4 at 0.4167 0.7502 0.9062
P ×2 at 0.8359 0.0000 0.0919
P ×2 at 0.6666 0.0000 0.5957
P ×2 at 0.1668 0.0000 0.5941
P ×4 at 0.5818 0.2513 0.4068
P ×2 at 0.3328 0.0000 0.0925
O ×4 at 0.5158 0.6460 0.3362
O ×2 at 0.9985 0.0000 0.0938
O ×4 at 0.4838 0.6482 0.8350
O ×4 at 0.4796 0.7502 0.0445
O ×2 at 0.7717 0.0000 0.9541
O ×4 at 0.7693 0.1021 0.1632
O ×4 at 0.2663 0.8980 0.1641
O ×4 at 0.2539 0.7500 0.9042
O ×4 at 0.7446 0.7506 0.4038
O ×4 at 0.7333 0.8978 0.6668
O ×4 at 0.2339 0.8979 0.6652
O ×2 at 0.2295 0.0000 0.4557
O ×2 at 0.7302 0.0000 0.4578
O ×4 at 0.5203 0.2513 0.5457
O ×4 at 0.5123 0.8498 0.3362
O ×2 at 0.0040 0.0000 0.5965
O ×2 at 0.5039 0.0000 0.5963
O ×2 at 0.4955 0.0000 0.0942
O ×4 at 0.4835 0.8522 0.8349
O ×2 at 0.2698 0.0000 0.9542
Volume 572.5 Å³ per formula unit, formation energy -2.409 eV/atom


Average voltages against Li, lowest structures at 0 K

- Mn3FeP4O16: step Mn3FeP4O16 to Li4Mn3FeP4O16, Li per unit of it 0 to 4, voltage against Li metal 3.91 V, ± 0.13 V
- Mn3FeP6O24: step Li6Mn3FeP6O24 to Li7Mn3FeP6O24, Li per unit of it 6 to 7, voltage against Li metal 3.66 V, ± 0.3 V